Mixtures of solids and their lowest-energy products at 0 K (computed)

As2O5 + Ru = As2O3 + RuO2   -0.65 ± 0.16 eV
Rh2S3 + RuS2: no products of lower energy found
CuBr2 + PBr5: no products of lower energy found
EuBr2 + Ta: no products of lower energy found
ZrTe2 + 5 Pd = 2 PdTe + ZrPd3   -2.01 ± 0.3 eV
As2S3 + ReS2: no products of lower energy found
Y2Te3 + SnTe: no products of lower energy found
NiI2 + CdI2: no products of lower energy found

* * *

Er2Te3 + Os: no products of lower energy found

3 Tb2Te3 + 3 GeTe → 3 Ge + Tb5Te9 + TbTe3
Formation energies (kJ/mol): Tb2Te3 -787.05; GeTe -12.70; Ge 0.00; Tb5Te9 -2029.38; TbTe3 -423.45.
ΔE = 3×(0.00) + 1×(-2029.38) + 1×(-423.45) − 3×(-787.05) − 3×(-12.70) ≈ -54 ± 80 kJ/mol

CuCl2 + ZnCl2: no products of lower energy found

3 OsS2 + 4 Tm → 3 Os + 2 Tm2S3
Formation energies (kJ/mol): OsS2 -139; Tm 0; Os 0; Tm2S3 -1141.
ΔE = 3×(0) + 2×(-1141) − 3×(-139) − 4×(0) = -1865 ± 40 kJ/mol

3 AgCl + Ga → 3 Ag + GaCl3
Formation energies (kJ/mol): AgCl -127.5; Ga 0.0; Ag 0.0; GaCl3 -522.1.
ΔE = 3×(0.0) + 1×(-522.1) − 3×(-127.5) − 1×(0.0) ≈ -140 ± 13 kJ/mol

SnSe2 + Sb2Se3: no products of lower energy found

EuSe + Nd: no products of lower energy found

Pr2Te3 + 3 Ba → 2 Pr + 3 BaTe
Formation energies (kJ/mol): Pr2Te3 -830.1; Ba 0.0; Pr 0.0; BaTe -405.5.
ΔE = 2×(0.0) + 3×(-405.5) − 1×(-830.1) − 3×(0.0) ≈ -386 ± 30 kJ/mol

3 PbF4 + 2 U → Pb + 2 PbF2 + 2 UF4
Formation energies (kJ/mol): PbF4 -902.0; U 0.0; Pb 0.0; PbF2 -672.0; UF4 -1920.6.
ΔE = 1×(0.0) + 2×(-672.0) + 2×(-1920.6) − 3×(-902.0) − 2×(0.0) ≈ -2479 ± 30 kJ/mol

TbCl3 + BiCl3: no products of lower energy found